## Isostructural LNiC2, L = La, Pr, Nd, Sm, Tb, Ho, Er and Yb, Amm2 (No. 38) (calculated, machine-learned potential, ±1.2 kcal/mol per atom)

LaNiC2: a 3.939 Å; b 4.558 Å; c 6.157 Å; volume per formula unit 55.3 Å³; formation energy from the elements -30 kcal/mol. PrNiC2: a 3.792 Å; b 4.535 Å; c 6.104 Å; volume per formula unit 52.5 Å³; formation energy from the elements -33 kcal/mol. NdNiC2: a 3.751 Å; b 4.528 Å; c 6.090 Å; volume per formula unit 51.7 Å³; formation energy from the elements -34 kcal/mol. SmNiC2: a 3.679 Å; b 4.519 Å; c 6.060 Å; volume per formula unit 50.4 Å³; formation energy from the elements -35 kcal/mol. TbNiC2: a 3.580 Å; b 4.500 Å; c 6.022 Å; volume per formula unit 48.5 Å³; formation energy from the elements -37 kcal/mol. HoNiC2: a 3.514 Å; b 4.492 Å; c 5.996 Å; volume per formula unit 47.3 Å³; formation energy from the elements -39 kcal/mol. ErNiC2: a 3.485 Å; b 4.488 Å; c 5.985 Å; volume per formula unit 46.8 Å³; formation energy from the elements -39 kcal/mol. YbNiC2: a 3.476 Å; b 4.504 Å; c 5.995 Å; volume per formula unit 46.9 Å³; formation energy from the elements -25 kcal/mol.